# Crystal structures (computed, ±1.2 kcal/mol per atom)

### CH3PS3
Space group P2_1/c (No. 14), 32 atoms in the conventional cell
Cell: a = 8.578 Å, b = 8.126 Å, c = 7.757 Å, β = 110.90 °
P ×4 at 0.3390 0.4172 0.9367
H ×4 at 0.2311 0.6917 0.2633
H ×4 at 0.3199 0.7782 0.0077
H ×4 at 0.8907 0.3440 0.5960
C ×4 at 0.2071 0.7314 0.3854
S ×4 at 0.2693 0.3099 0.4076
S ×4 at 0.1275 0.5602 0.8574
S ×4 at 0.4985 0.5022 0.8009
Volume 126.3 Å³ per formula unit, formation energy -37 kcal/mol

### ReC6H18
Space group Cc (No. 9), 100 atoms in the conventional cell
Cell: a = 13.096 Å, b = 6.128 Å, c = 11.117 Å, β = 113.31 °
Re ×4 at 0.9926 0.3865 0.2484
H ×4 at 0.1416 0.1896 0.4695
H ×4 at 0.0268 0.3005 0.4965
H ×4 at 0.0110 0.0506 0.4111
H ×4 at 0.1980 0.5191 0.4223
H ×4 at 0.1426 0.6995 0.2865
H ×4 at 0.0953 0.7160 0.4148
H ×4 at 0.6948 0.7012 0.2972
H ×4 at 0.5916 0.5771 0.1559
H ×4 at 0.6406 0.8429 0.1454
H ×4 at 0.7682 0.3609 0.1801
H ×4 at 0.8350 0.1077 0.2424
H ×4 at 0.8407 0.3221 0.3520
H ×4 at 0.8282 0.6790 0.1113
H ×4 at 0.8993 0.7479 0.2792
H ×4 at 0.9615 0.8079 0.1674
H ×4 at 0.8223 0.3733 0.0035
H ×4 at 0.4538 0.8603 0.9915
H ×4 at 0.9007 0.1268 0.0407
C ×4 at 0.0516 0.2101 0.4275
C ×4 at 0.1231 0.6036 0.3576
C ×4 at 0.6202 0.7300 0.2091
C ×4 at 0.8402 0.2848 0.2557
C ×4 at 0.9098 0.6904 0.1914
C ×4 at 0.9058 0.3051 0.0468
Volume 204.8 Å³ per formula unit, formation energy 28 kcal/mol

### CH2S3
Space group P2_1/c (No. 14), 72 atoms in the conventional cell
Cell: a = 11.282 Å, b = 5.876 Å, c = 19.145 Å, β = 102.66 °
H ×4 at 0.6399 0.8221 0.0112
H ×4 at 0.7680 0.1018 0.8553
H ×4 at 0.5083 0.9821 0.3597
H ×4 at 0.3022 0.5315 0.3414
H ×4 at 0.8764 0.4167 0.2289
H ×4 at 0.9640 0.8364 0.5534
C ×4 at 0.9423 0.1477 0.6217
C ×4 at 0.6883 0.3508 0.4579
C ×4 at 0.3486 0.3030 0.7915
S ×4 at 0.3066 0.3544 0.5442
S ×4 at 0.7659 0.7592 0.7772
S ×4 at 0.3945 0.1160 0.8621
S ×4 at 0.4332 0.5508 0.7953
S ×4 at 0.7453 0.2124 0.3923
S ×4 at 0.6340 0.1973 0.5159
S ×4 at 0.9890 0.3124 0.5638
S ×4 at 0.9293 0.8544 0.6163
S ×4 at 0.9052 0.2736 0.6964
Volume 103.2 Å³ per formula unit, formation energy 11 kcal/mol

### C3H8S2
Space group P2_1/c (No. 14), 52 atoms in the conventional cell
Cell: a = 6.866 Å, b = 10.426 Å, c = 7.805 Å, β = 108.84 °
H ×4 at 0.7690 0.6994 0.6806
H ×4 at 0.5015 0.6008 0.0939
H ×4 at 0.0780 0.3169 0.0872
H ×4 at 0.9643 0.1664 0.7620
H ×4 at 0.2490 0.5526 0.0808
H ×4 at 0.7617 0.1595 0.9430
H ×4 at 0.2613 0.9933 0.9671
H ×4 at 0.4680 0.4696 0.2267
C ×4 at 0.9197 0.7831 0.2800
C ×4 at 0.4072 0.5625 0.1704
C ×4 at 0.2257 0.8927 0.9327
S ×4 at 0.9639 0.8872 0.7826
S ×4 at 0.4181 0.6758 0.3474
Volume 132.2 Å³ per formula unit, formation energy -42 kcal/mol

### SnH6C2S
Space group P4_32_12 (No. 96), 120 atoms in the conventional cell
Cell: a = 9.469 Å, c = 16.951 Å
Sn ×4 at 0.9273 0.0727 0.2500
Sn ×8 at 0.1088 0.7627 0.1503
H ×8 at 0.2379 0.9141 0.0362
H ×8 at 0.1901 0.0275 0.1164
H ×8 at 0.0589 0.9687 0.0482
H ×8 at 0.9276 0.3094 0.1624
H ×8 at 0.7697 0.2150 0.1431
H ×8 at 0.9306 0.1612 0.0982
H ×8 at 0.1261 0.4839 0.1233
H ×8 at 0.0761 0.5719 0.0344
H ×8 at 0.9475 0.5402 0.1085
C ×8 at 0.1562 0.9411 0.0786
C ×8 at 0.8834 0.2051 0.1513
C ×8 at 0.0581 0.5646 0.0977
S ×4 at 0.2855 0.7145 0.2500
S ×8 at 0.8940 0.8263 0.2215
Volume 126.6 Å³ per formula unit, formation energy -41 kcal/mol

### CH3Se
Space group Fdd2 (No. 43), 160 atoms in the conventional cell
Cell: a = 17.495 Å, b = 22.190 Å, c = 5.089 Å
H ×16 at 0.2567 0.3691 0.4189
H ×16 at 0.6897 0.3629 0.1865
H ×16 at 0.7163 0.2979 0.0040
H ×16 at 0.7358 0.4684 0.5688
H ×16 at 0.6644 0.4715 0.3160
H ×16 at 0.6807 0.5353 0.5212
C ×16 at 0.7062 0.3463 0.9938
C ×16 at 0.6804 0.4863 0.5120
Se ×16 at 0.6219 0.3567 0.7463
Se ×16 at 0.6030 0.4600 0.7635
Volume 61.7 Å³ per formula unit, formation energy -12 kcal/mol

---

### C19H57Si10
Space group C2 (No. 5), 344 atoms in the conventional cell
Cell: a = 15.954 Å, b = 10.449 Å, c = 21.780 Å, β = 106.29 °
Si: neighbours 0 to 3 C at 1.87–1.89 Å, 1 to 4 Si at 2.34–2.38 Å
H: neighbours 1 C at 1.09 Å
C: neighbours 3 H at 1.09 Å, 1 Si at 1.87–1.89 Å
Volume 871.3 Å³ per formula unit, formation energy -369 kcal/mol

### C2H6Si
Space group P-1 (No. 2), 144 atoms in the conventional cell
Cell: a = 10.309 Å, b = 10.323 Å, c = 14.180 Å, α = 76.53 °, β = 88.64 °, γ = 88.69 °
Si: neighbours 1 to 3 C at 1.87–1.90 Å, 1 to 3 Si at 2.34 Å
H: neighbours 1 C at 1.09 Å
C: neighbours 3 H at 1.09 Å, 1 Si at 1.87–1.90 Å
Volume 91.7 Å³ per formula unit, formation energy -39 kcal/mol

### C4H12Si
Space group Pa-3 (No. 205), 136 atoms in the conventional cell
Cell: a = 10.759 Å
Si ×8 at 0.1380 0.1380 0.1380
H ×24 at 0.0946 0.9773 0.2967
H ×24 at 0.3084 0.2870 0.1831
H ×24 at 0.9757 0.9794 0.1837
H ×24 at 0.9801 0.0943 0.3008
C ×24 at 0.0376 0.0381 0.2389
C ×8 at 0.2384 0.2384 0.2384
Volume 155.7 Å³ per formula unit, formation energy -91 kcal/mol